Mg6TiMO8 in P4/mmm (No. 123): M = V, Cr, Co, Ni and Cu (computed, machine-learned potential, ±0.7 kcal/mol per atom)

compound,a (Å),c (Å),volume per formula unit (Å³),M–O distance (Å),formation energy from the elements (kcal/mol)
Mg6TiVO8,4.217,8.505,151.2,2.11,-1060
Mg6TiCrO8,4.189,8.700,152.7,2.09,-1037
Mg6TiCoO8,4.185,8.523,149.3,2.09,-1031
Mg6TiNiO8,4.199,8.468,149.3,2.10,-1027
Mg6TiCuO8,4.182,8.621,150.8,2.09,-1028